## Crystal structures (calculated, ±0.05 eV/atom)

### ScFeC2
Space group P4/nmm (No. 129), 8 atoms in the conventional cell, origin choice 2
Cell: a = 3.325 Å, c = 7.412 Å
Sc ×2 at 0.7500 0.7500 0.6521; neighbours 9 C at 2.19–2.70 Å, 4 Fe at 3.07 Å, 8 Sc at 3.26–3.33 Å
Fe ×2 at 0.7500 0.2500 0.0000; neighbours 4 C at 2.07 Å, 8 Fe at 2.35–3.33 Å, 4 Sc at 3.07 Å
C ×2 at 0.7500 0.7500 0.1675; neighbours 1 C at 1.40 Å, 4 Fe at 2.07 Å, 4 Sc at 2.70 Å
C ×2 at 0.7500 0.7500 0.3561; neighbours 1 C at 1.40 Å, 5 Sc at 2.19–2.35 Å
Volume 41.0 Å³ per formula unit, formation energy -0.284 eV/atom

---

### Li6V2O5F2
Space group P-1 (No. 2), 30 atoms in the conventional cell
Cell: a = 5.766 Å, b = 5.789 Å, c = 9.695 Å, α = 98.51 °, β = 90.99 °, γ = 118.98 °
Li ×2 at 0.7972 0.8645 0.9105; neighbours 4 O at 1.95–2.10 Å, 1 F at 2.28 Å
Li ×2 at 0.5238 0.8610 0.3935; neighbours 4 O at 1.94–2.19 Å, 1 F at 2.07 Å
Li ×2 at 0.0935 0.8883 0.4239; neighbours 3 O at 1.87–1.94 Å, 1 F at 2.09 Å
Li ×2 at 0.3164 0.8689 0.9051; neighbours 3 O at 1.89–1.99 Å, 1 F at 2.03 Å
Li ×2 at 0.6574 0.5837 0.1088; neighbours 4 O at 1.92–2.19 Å, 1 F at 2.02 Å
Li ×2 at 0.9225 0.5915 0.6046; neighbours 4 O at 1.94–2.03 Å, 1 F at 2.18 Å
V ×2 at 0.1967 0.6158 0.1215; neighbours 4 O at 1.87–2.03 Å, 2 F at 2.12–2.17 Å
V ×2 at 0.4483 0.6156 0.6214; neighbours 4 O at 1.90–2.05 Å, 2 F at 2.12 Å, 1 V at 2.75 Å
O ×2 at 0.4977 0.7585 0.0241; neighbours 1 V at 1.87 Å, 5 Li at 1.89–1.97 Å
O ×2 at 0.2634 0.7553 0.5284; neighbours 5 Li at 1.87–1.99 Å, 1 V at 1.90 Å
O ×2 at 0.7413 0.7360 0.4886; neighbours 2 V at 1.91–2.05 Å, 4 Li at 1.94–2.03 Å
O ×2 at 0.3431 0.4730 0.2505; neighbours 2 V at 1.98–2.00 Å, 4 Li at 2.03–2.19 Å
O ×2 at 0.0002 0.7392 0.0131; neighbours 2 V at 1.97–2.03 Å, 4 Li at 1.97–2.04 Å
F ×2 at 0.8512 0.4758 0.2386; neighbours 3 Li at 2.02–2.18 Å, 2 V at 2.12–2.17 Å
F ×2 at 0.3383 0.9852 0.2616; neighbours 3 Li at 2.07–2.28 Å, 2 V at 2.12–2.14 Å
Volume 139.2 Å³ per formula unit, formation energy -2.500 eV/atom

---

### Cu4As
Space group P2_13 (No. 198), 20 atoms in the conventional cell
Cell: a = 6.357 Å
Cu ×4 at 0.8084 0.3084 0.1916; neighbours 3 As at 2.39 Å, 9 Cu at 2.56–2.73 Å
Cu ×12 at 0.0443 0.8852 0.7044; neighbours 3 As at 2.55–2.75 Å, 11 Cu at 2.56–3.28 Å
As ×4 at 0.4366 0.9366 0.5634; neighbours 12 Cu at 2.39–2.75 Å
Volume 64.2 Å³ per formula unit, formation energy 0.037 eV/atom

---

### Na2MgCo2O4
Space group P1 (No. 1), 9 atoms in the conventional cell
Cell: a = 3.079 Å, b = 5.198 Å, c = 6.751 Å, α = 85.48 °, β = 83.80 °, γ = 88.20 °
Na ×1 at 0.3754 0.6259 0.0650; neighbours 4 O at 2.22–2.30 Å
Na ×1 at 0.8976 0.2255 0.8801; neighbours 5 O at 2.34–2.65 Å
Mg ×1 at 0.7934 0.0033 0.2985; neighbours 5 O at 2.00–2.17 Å
Co ×1 at 0.4573 0.8163 0.6647; neighbours 4 O at 1.95–2.08 Å
Co ×1 at 0.2053 0.3789 0.4419; neighbours 4 O at 1.92–2.11 Å
O ×1 at 0.6813 0.1825 0.5629; neighbours 3 Co at 1.97–2.08 Å, 1 Mg at 2.07 Å, 1 Na at 2.34 Å
O ×1 at 0.3048 0.2049 0.1674; neighbours 2 Mg at 2.00–2.05 Å, 1 Co at 2.11 Å, 3 Na at 2.25–2.51 Å
O ×1 at 0.3096 0.7417 0.3887; neighbours 2 Co at 1.92–2.03 Å, 2 Mg at 2.06–2.17 Å, 1 Na at 2.30 Å
O ×1 at 0.9234 0.7236 0.8329; neighbours 2 Co at 1.95 Å, 4 Na at 2.22–2.65 Å
Volume 107.0 Å³ per formula unit, formation energy -1.634 eV/atom